Crystal structures (calculated, ±0.03 eV/atom)

ClO5
Space group P2_1/c (No. 14), 24 atoms in the conventional cell
Cell: a = 4.606 Å, b = 8.461 Å, c = 8.653 Å, β = 108.60 °
Cl ×4; neighbours 4 O at 1.42–1.53 Å
O ×4; neighbours 1 Cl at 1.44 Å
O ×4; neighbours 1 Cl at 1.42 Å
O ×4; neighbours 1 Cl at 1.53 Å
O ×4
O ×4; neighbours 1 Cl at 1.42 Å
Volume 79.9 Å³ per formula unit, formation energy 0.751 eV/atom

PCl3O
Space group Pmn2_1 (No. 31), 10 atoms in the conventional cell
Cell: a = 8.273 Å, b = 5.068 Å, c = 5.907 Å
P ×2; neighbours 1 O at 1.45 Å, 3 Cl at 1.98 Å
Cl ×2; neighbours 1 P at 1.99 Å
Cl ×4; neighbours 1 P at 1.98 Å
O ×2; neighbours 1 P at 1.45 Å
Volume 123.8 Å³ per formula unit, formation energy -1.246 eV/atom

Pb5P3ClO12
Space group P6_3/m (No. 176), 42 atoms in the conventional cell
Cell: a = 9.935 Å, c = 7.261 Å
P ×6; neighbours 4 O at 1.53–1.56 Å
Pb ×4; neighbours 9 O at 2.56–2.84 Å
Pb ×6; neighbours 5 O at 2.34–2.62 Å, 2 Cl at 3.08 Å
Cl ×2; neighbours 6 Pb at 3.08 Å
O ×6; neighbours 1 P at 1.53 Å, 2 Pb at 2.56 Å
O ×6; neighbours 1 P at 1.56 Å, 3 Pb at 2.34–2.64 Å
O ×12; neighbours 1 P at 1.54 Å, 3 Pb at 2.59–2.84 Å
Volume 310.4 Å³ per formula unit, formation energy -2.024 eV/atom
Same arrangement of atoms: Pb5V3ClO12, Pb5P3BrO12, Pb5As3ClO12, Pb5As3BrO12

RePCl8O
Space group Pnma (No. 62), 44 atoms in the conventional cell
Cell: a = 16.102 Å, b = 7.772 Å, c = 8.605 Å
Re ×4; neighbours 1 O at 2.12 Å, 5 Cl at 2.21–2.35 Å
P ×4; neighbours 1 O at 1.48 Å, 3 Cl at 1.95 Å
Cl ×8; neighbours 1 P at 1.96 Å
Cl ×4; neighbours 1 Re at 2.31 Å
Cl ×8; neighbours 1 Re at 2.26 Å
Cl ×4; neighbours 1 P at 1.95 Å
Cl ×4; neighbours 1 Re at 2.21 Å
Cl ×4; neighbours 1 Re at 2.35 Å
O ×4; neighbours 1 P at 1.48 Å, 1 Re at 2.12 Å
Volume 269.2 Å³ per formula unit, formation energy -0.949 eV/atom

RePCl6O3
Space group P2_1/c (No. 14), 44 atoms in the conventional cell
Cell: a = 6.161 Å, b = 12.238 Å, c = 13.316 Å, β = 99.75 °
Re ×4; neighbours 3 O at 1.68–2.28 Å, 3 Cl at 2.29–2.37 Å
P ×4; neighbours 1 O at 1.47 Å, 3 Cl at 1.96 Å
Cl ×4; neighbours 1 P at 1.96 Å
Cl ×4; neighbours 1 Re at 2.31 Å
Cl ×4; neighbours 1 P at 1.96 Å
Cl ×4; neighbours 1 P at 1.97 Å
Cl ×4; neighbours 1 Re at 2.37 Å
Cl ×4; neighbours 1 Re at 2.29 Å
O ×4; neighbours 1 Re at 1.70 Å
O ×4; neighbours 1 P at 1.47 Å, 1 Re at 2.28 Å
O ×4; neighbours 1 Re at 1.68 Å
Volume 247.4 Å³ per formula unit, formation energy -1.137 eV/atom

SbPCl6O2
Space group P2_1/c (No. 14), 40 atoms in the conventional cell
Cell: a = 8.497 Å, b = 11.210 Å, c = 10.747 Å, β = 108.22 °
Sb ×4; neighbours 2 O at 2.06 Å, 4 Cl at 2.30–2.32 Å
P ×4; neighbours 2 O at 1.51 Å, 2 Cl at 1.96 Å
Cl ×4; neighbours 1 Sb at 2.30 Å
Cl ×4; neighbours 1 Sb at 2.32 Å
Cl ×4; neighbours 1 P at 1.96 Å
Cl ×4; neighbours 1 Sb at 2.32 Å
Cl ×4; neighbours 1 Sb at 2.32 Å
Cl ×4; neighbours 1 P at 1.97 Å
O ×4; neighbours 1 P at 1.51 Å, 1 Sb at 2.07 Å
O ×4; neighbours 1 P at 1.51 Å, 1 Sb at 2.06 Å
Volume 243.1 Å³ per formula unit, formation energy -1.255 eV/atom

SbPCl8O
Space group Pnma (No. 62), 44 atoms in the conventional cell
Cell: a = 16.126 Å, b = 7.937 Å, c = 8.776 Å
Sb ×4; neighbours 1 O at 2.16 Å, 5 Cl at 2.32–2.37 Å
P ×4; neighbours 1 O at 1.49 Å, 3 Cl at 1.96 Å
Cl ×8; neighbours 1 P at 1.96 Å
Cl ×4; neighbours 1 Sb at 2.37 Å
Cl ×4; neighbours 1 Sb at 2.34 Å
Cl ×4; neighbours 1 Sb at 2.32 Å
Cl ×8; neighbours 1 Sb at 2.33 Å
Cl ×4; neighbours 1 P at 1.96 Å
O ×4; neighbours 1 P at 1.49 Å, 1 Sb at 2.16 Å
Volume 280.8 Å³ per formula unit, formation energy -1.055 eV/atom

SnPClO2
Space group Pnma (No. 62), 20 atoms in the conventional cell
Cell: a = 7.597 Å, b = 5.504 Å, c = 9.803 Å
Sn ×4; neighbours 2 O at 2.19 Å, 3 Cl at 2.56–3.28 Å
P ×4; neighbours 2 O at 1.52 Å
Cl ×4; neighbours 3 Sn at 2.56–3.28 Å
O ×8; neighbours 1 P at 1.52 Å, 1 Sn at 2.19 Å
Volume 102.5 Å³ per formula unit, formation energy -1.467 eV/atom


Sn2PClO4
Space group Ama2 (No. 40), 32 atoms in the conventional cell
Cell: a = 13.175 Å, b = 8.837 Å, c = 4.742 Å
Sn ×8 at 0.3903 0.1955 0.9682
P ×4 at 0.2500 0.3654 0.4469
Cl ×4 at 0.5000 0.5000 0.0457
O ×8 at 0.3465 0.3050 0.5836
O ×4 at 0.7500 0.1843 0.6325
O ×4 at 0.2500 0.0407 0.9464
Volume 138.0 Å³ per formula unit, formation energy -1.937 eV/atom

Sr5P3ClO12
Space group P6_3/m (No. 176), 42 atoms in the conventional cell
Cell: a = 9.833 Å, c = 7.155 Å
Sr ×4 at 0.3333 0.6667 0.0010
Sr ×6 at 0.2568 0.2483 0.7500
P ×6 at 0.3718 0.9651 0.7500
Cl ×2 at 0.0000 0.0000 0.0000
O ×6 at 0.4804 0.1445 0.7500
O ×6 at 0.4675 0.8798 0.7500
O ×12 at 0.2658 0.9102 0.5761
Volume 299.6 Å³ per formula unit, formation energy -3.293 eV/atom
Same arrangement of atoms: Sr5Cr3ClO12, Sr5Cr3O12F, Eu5P3ClO12, Sr5V3ClO12

TiPCl7O
Space group Pbca (No. 61), 80 atoms in the conventional cell
Cell: a = 12.260 Å, b = 12.489 Å, c = 13.091 Å
Ti ×8 at 0.4356 0.3610 0.9985
P ×8 at 0.1851 0.5714 0.7245
Cl ×8 at 0.7396 0.6756 0.0251
Cl ×8 at 0.2840 0.6926 0.7447
Cl ×8 at 0.3825 0.4590 0.3569
Cl ×8 at 0.8907 0.5521 0.5402
Cl ×8 at 0.2801 0.4500 0.6908
Cl ×8 at 0.9887 0.2051 0.4368
Cl ×8 at 0.0103 0.6679 0.3389
O ×8 at 0.3996 0.4090 0.1469
Volume 250.6 Å³ per formula unit, formation energy -1.525 eV/atom

TiP2Cl8O3
Space group P2_1/c (No. 14), 56 atoms in the conventional cell
Cell: a = 8.524 Å, b = 15.054 Å, c = 12.101 Å, β = 125.04 °
Ti ×4 at 0.2872 0.6379 0.8669
P ×4 at 0.4736 0.4283 0.2779
P ×4 at 0.2703 0.4144 0.8741
Cl ×4 at 0.8523 0.8903 0.8204
Cl ×4 at 0.1177 0.1566 0.4188
Cl ×4 at 0.6130 0.2692 0.6566
Cl ×4 at 0.6151 0.8149 0.1984
Cl ×4 at 0.0326 0.8739 0.1512
Cl ×4 at 0.6710 0.0288 0.9606
Cl ×4 at 0.1367 0.8114 0.4534
Cl ×4 at 0.7424 0.4887 0.7973
O ×4 at 0.5433 0.0764 0.6914
O ×4 at 0.4681 0.3771 0.9482
O ×4 at 0.7536 0.0096 0.6054
Volume 317.9 Å³ per formula unit, formation energy -1.645 eV/atom